# Relaxed crystal structures (calculated, ±0.9 kcal/mol per atom)

### TiOF
Space group P2_1/c (No. 14), 12 atoms in the conventional cell
Cell: a = 5.064 Å, b = 4.716 Å, c = 5.631 Å, β = 91.56 °
Ti ×4 at 0.7898 0.5065 0.8611; neighbours 3 O at 1.85–1.98 Å, 3 F at 2.09–2.17 Å, 1 Ti at 2.61 Å
O ×4 at 0.9010 0.7495 0.6264; neighbours 3 Ti at 1.85–1.98 Å
F ×4 at 0.5873 0.2210 0.6171; neighbours 3 Ti at 2.09–2.17 Å
Volume 33.6 Å³ per formula unit, formation energy -228 kcal/mol

---

### TlTiWO5F
Space group Cc (No. 9), 36 atoms in the conventional cell
Cell: a = 10.208 Å, b = 10.114 Å, c = 7.293 Å, β = 134.12 °
Ti ×4 at 0.2504 0.2711 0.4975; neighbours 4 O at 1.75–2.12 Å, 2 F at 1.98 Å
Tl ×4 at 0.8998 0.1388 0.6251; neighbours 4 O at 2.61–3.08 Å
W ×4 at 0.9811 0.5012 0.4661; neighbours 6 O at 1.77–2.09 Å
O ×4 at 0.3313 0.1266 0.4095; neighbours 1 W at 1.80 Å, 1 Ti at 1.99 Å
O ×4 at 0.3214 0.1262 0.7647; neighbours 1 W at 1.77 Å, 1 Ti at 2.12 Å
O ×4 at 0.5077 0.9321 0.7612; neighbours 2 W at 1.82–2.09 Å, 2 Tl at 2.96–3.08 Å
O ×4 at 0.6963 0.1214 0.7649; neighbours 1 Ti at 1.75 Å, 1 W at 2.09 Å, 1 Tl at 2.89 Å
O ×4 at 0.1911 0.6208 0.1328; neighbours 1 Ti at 1.83 Å, 1 W at 1.99 Å, 1 Tl at 2.61 Å
F ×4 at 0.5109 0.3195 0.7682; neighbours 2 Ti at 1.98 Å
Volume 135.2 Å³ per formula unit, formation energy -511 kcal/mol

---

### YbTi2O5F
Space group P2_12_12 (No. 18), 36 atoms in the conventional cell
Cell: a = 5.111 Å, b = 14.330 Å, c = 5.424 Å
Yb ×2 at 0.0000 0.0000 0.5003; neighbours 6 O at 2.23–2.41 Å, 2 F at 2.37 Å
Yb ×2 at 0.5000 0.0000 0.0121; neighbours 2 F at 2.25 Å, 6 O at 2.25–2.41 Å
Ti ×4 at 0.4226 0.8388 0.5745; neighbours 6 O at 1.76–2.21 Å
Ti ×4 at 0.0606 0.1814 0.8916; neighbours 5 O at 1.83–2.06 Å, 1 F at 2.09 Å
O ×4 at 0.7102 0.9100 0.6932; neighbours 2 Ti at 1.90–2.06 Å, 2 Yb at 2.23–2.41 Å
O ×4 at 0.7929 0.0914 0.8172; neighbours 2 Ti at 1.92–1.99 Å, 2 Yb at 2.25–2.41 Å
O ×4 at 0.5885 0.7406 0.3824; neighbours 3 Ti at 1.87–2.07 Å
O ×4 at 0.9045 0.2580 0.1187; neighbours 3 Ti at 1.83–2.21 Å
O ×4 at 0.3292 0.9169 0.3389; neighbours 1 Ti at 1.76 Å, 2 Yb at 2.24–2.31 Å
F ×4 at 0.1680 0.0858 0.1631; neighbours 1 Ti at 2.09 Å, 2 Yb at 2.25–2.37 Å
Volume 99.3 Å³ per formula unit, formation energy -734 kcal/mol

---

### Tl16O15F17
Space group P1 (No. 1), 48 atoms in the conventional cell
Cell: a = 9.332 Å, b = 9.426 Å, c = 9.454 Å, α = 109.64 °, β = 109.30 °, γ = 109.01 °
Tl ×1 at 0.5551 0.2574 0.2730; neighbours 5 O at 2.14–2.37 Å, 2 F at 2.65–2.91 Å
Tl ×1 at 0.2672 0.4711 0.2704; neighbours 5 O at 2.16–2.37 Å, 2 F at 2.39–2.42 Å
Tl ×1 at 0.9627 0.9651 0.9821; neighbours 2 O at 2.09–2.15 Å, 6 F at 2.26–2.59 Å
Tl ×1 at 0.4975 0.9807 0.4614; neighbours 5 O at 2.08–2.85 Å, 2 F at 2.24–2.86 Å
Tl ×1 at 0.0314 0.5324 0.5023; neighbours 6 O at 2.27–2.39 Å, 1 F at 2.44 Å
Tl ×1 at 0.7315 0.7044 0.4949; neighbours 5 O at 2.18–2.59 Å, 2 F at 2.24–2.28 Å
Tl ×1 at 0.4919 0.7535 0.7253; neighbours 4 O at 2.19–2.33 Å, 3 F at 2.34–2.42 Å
Tl ×1 at 0.7576 0.0205 0.2545; neighbours 3 O at 2.12–2.31 Å, 5 F at 2.19–2.79 Å
Tl ×1 at 0.0437 0.7653 0.2875; neighbours 3 O at 2.09–2.20 Å, 4 F at 2.27–2.97 Å
Tl ×1 at 0.7287 0.4791 0.7296; neighbours 4 O at 2.13–2.25 Å, 2 F at 2.27–2.38 Å
Tl ×1 at 0.9627 0.2367 0.7375; neighbours 2 O at 2.07–2.28 Å, 5 F at 2.15–2.52 Å
Tl ×1 at 0.2430 0.9905 0.7455; neighbours 2 O at 2.18–2.25 Å, 6 F at 2.19–2.88 Å
Tl ×1 at 0.8009 0.3022 0.0416; neighbours 3 O at 2.09–2.27 Å, 4 F at 2.37–2.45 Å
Tl ×1 at 0.2640 0.7643 0.9917; neighbours 3 O at 2.12–2.31 Å, 5 F at 2.21–2.57 Å
Tl ×1 at 0.4879 0.4954 0.0259; neighbours 1 O at 2.16 Å, 7 F at 2.17–2.54 Å
Tl ×1 at 0.2715 0.2575 0.4829; neighbours 3 O at 2.15 Å, 3 F at 2.17–2.40 Å
O ×1 at 0.1448 0.1930 0.2173; neighbours 3 Tl at 2.09–2.28 Å
O ×1 at 0.4847 0.4427 0.2306; neighbours 4 Tl at 2.16–2.45 Å
O ×1 at 0.7281 0.7292 0.7748; neighbours 4 Tl at 2.15–2.59 Å
O ×1 at 0.7936 0.5109 0.5300; neighbours 4 Tl at 2.18–2.37 Å
O ×1 at 0.5078 0.7398 0.4802; neighbours 4 Tl at 2.19–2.37 Å
O ×1 at 0.8067 0.2810 0.2634; neighbours 4 Tl at 2.16–2.32 Å
O ×1 at 0.2515 0.8605 0.2446; neighbours 3 Tl at 2.09–2.31 Å
O ×1 at 0.7443 0.1136 0.4970; neighbours 3 Tl at 2.07–2.23 Å
O ×1 at 0.9991 0.7724 0.4988; neighbours 4 Tl at 2.16–2.39 Å
O ×1 at 0.2681 0.4958 0.5285; neighbours 4 Tl at 2.15–2.37 Å
O ×1 at 0.4988 0.2482 0.4833; neighbours 4 Tl at 2.15–2.46 Å
O ×1 at 0.5054 0.9965 0.1680; neighbours 4 Tl at 2.12–2.85 Å
O ×1 at 0.2700 0.7743 0.7618; neighbours 4 Tl at 2.18–2.34 Å
O ×1 at 0.0624 0.5322 0.2636; neighbours 4 Tl at 2.16–2.37 Å
O ×1 at 0.7847 0.3154 0.8214; neighbours 3 Tl at 2.09–2.28 Å
F ×1 at 0.2113 0.0095 0.9708; neighbours 4 Tl at 2.20–2.91 Å
F ×1 at 0.0240 0.2544 0.9847; neighbours 4 Tl at 2.15–2.59 Å
F ×1 at 0.9207 0.9738 0.7178; neighbours 4 Tl at 2.24–2.88 Å
F ×1 at 0.6770 0.7738 0.2813; neighbours 3 Tl at 2.28–2.40 Å
F ×1 at 0.2211 0.2459 0.8229; neighbours 3 Tl at 2.24–2.37 Å
F ×1 at 0.7244 0.0123 0.9736; neighbours 4 Tl at 2.35–2.54 Å
F ×1 at 0.2873 0.5656 0.0691; neighbours 3 Tl at 2.27–2.39 Å
F ×1 at 0.9967 0.7058 0.9420; neighbours 4 Tl at 2.21–2.97 Å
F ×1 at 0.5017 0.2181 0.9655; neighbours 4 Tl at 2.25–2.65 Å
F ×1 at 0.9008 0.8947 0.1804; neighbours 3 Tl at 2.19–2.36 Å
F ×1 at 0.2495 0.0506 0.5422; neighbours 4 Tl at 2.17–2.86 Å
F ×1 at 0.0274 0.1760 0.4913; neighbours 3 Tl at 2.19–2.52 Å
F ×1 at 0.4777 0.9845 0.6919; neighbours 3 Tl at 2.24–2.42 Å
F ×1 at 0.0806 0.4851 0.7488; neighbours 3 Tl at 2.19–2.44 Å
F ×1 at 0.4890 0.4155 0.7828; neighbours 3 Tl at 2.17–2.40 Å
F ×1 at 0.7621 0.5508 0.1041; neighbours 3 Tl at 2.23–2.40 Å
F ×1 at 0.5014 0.7018 0.9613; neighbours 4 Tl at 2.21–2.79 Å
Volume 643.8 Å³ per formula unit, formation energy -1489 kcal/mol

---

### UO2F2
Space group Cmmm (No. 65), 10 atoms in the conventional cell
Cell: a = 5.583 Å, b = 6.499 Å, c = 3.829 Å
U ×2 at 0.0000 0.0000 0.0000; neighbours 6 O at 1.78–3.16 Å, 4 F at 2.28 Å
O ×4 at 0.5000 0.2269 0.0000; neighbours 3 U at 1.78–3.16 Å
F ×4 at 0.2221 0.0000 0.5000; neighbours 2 U at 2.28 Å
Volume 69.5 Å³ per formula unit, formation energy -387 kcal/mol

---

### U2O5F8
Space group P-1 (No. 2), 60 atoms in the conventional cell
Cell: a = 8.312 Å, b = 11.131 Å, c = 11.772 Å, α = 89.91 °, β = 89.71 °, γ = 89.99 °
U ×2 at 0.4996 0.8466 0.2499; neighbours 4 O at 1.75–2.93 Å, 4 F at 2.28–2.35 Å
U ×2 at 0.0005 0.3466 0.2504; neighbours 4 O at 1.75–2.93 Å, 4 F at 2.28–2.35 Å
U ×2 at 0.4994 0.4981 0.7501; neighbours 8 F at 1.98–2.36 Å
U ×2 at 0.0006 0.9980 0.7498; neighbours 8 F at 1.98–2.36 Å
O ×2 at 0.5008 0.8488 0.7496; neighbours 2 O at 1.26 Å
O ×2 at 0.9992 0.3487 0.7503; neighbours 2 O at 1.26 Å
O ×2 at 0.9971 0.3455 0.3994; neighbours 1 U at 1.75 Å
O ×2 at 0.5019 0.8461 0.1009; neighbours 1 U at 1.75 Å
O ×2 at 0.9949 0.6538 0.8985; neighbours 1 U at 1.75 Å
O ×2 at 0.5009 0.1545 0.6012; neighbours 1 U at 1.75 Å
O ×2 at 0.4976 0.0909 0.3415; neighbours 1 O at 1.26 Å, 1 U at 2.93 Å
O ×2 at 0.0030 0.5917 0.1583; neighbours 1 O at 1.26 Å, 1 U at 2.93 Å
O ×2 at 0.5004 0.9097 0.8404; neighbours 1 O at 1.27 Å, 1 U at 2.91 Å
O ×2 at 0.0020 0.4105 0.6599; neighbours 1 O at 1.27 Å, 1 U at 2.90 Å
F ×2 at 0.4995 0.4233 0.5973; neighbours 1 U at 1.98 Å
F ×2 at 0.9962 0.9228 0.9026; neighbours 1 U at 1.98 Å
F ×2 at 0.5022 0.5769 0.0970; neighbours 1 U at 1.98 Å
F ×2 at 0.9970 0.0765 0.4031; neighbours 1 U at 1.98 Å
F ×2 at 0.6565 0.6788 0.2503; neighbours 2 U at 2.28–2.36 Å
F ×2 at 0.8435 0.1789 0.2494; neighbours 2 U at 2.28–2.36 Å
F ×2 at 0.7549 0.4519 0.2481; neighbours 2 U at 2.19–2.35 Å
F ×2 at 0.7451 0.9520 0.2511; neighbours 2 U at 2.19–2.35 Å
F ×2 at 0.4967 0.6364 0.6416; neighbours 1 U at 2.00 Å
F ×2 at 0.0005 0.1360 0.8582; neighbours 1 U at 2.00 Å
F ×2 at 0.4995 0.3638 0.1417; neighbours 1 U at 2.00 Å
F ×2 at 0.9995 0.8635 0.3584; neighbours 1 U at 2.00 Å
F ×2 at 0.6563 0.3217 0.7498; neighbours 2 U at 2.28–2.36 Å
F ×2 at 0.8437 0.8217 0.7480; neighbours 2 U at 2.28–2.36 Å
F ×2 at 0.7534 0.5489 0.7472; neighbours 2 U at 2.19–2.35 Å
F ×2 at 0.7466 0.0489 0.7494; neighbours 2 U at 2.19–2.35 Å
Volume 272.3 Å³ per formula unit, formation energy -876 kcal/mol